## Crystal structure (computed, ±0.03 eV per atom)

MgMn6P6O24
Space group P1 (No. 1), 37 atoms in the conventional cell
Cell: a = 7.933 Å, b = 8.204 Å, c = 8.873 Å, α = 104.32 °, β = 112.33 °, γ = 104.40 °
Mg ×1 at 0.4585 0.6023 0.2496
Mn ×1 at 0.0064 0.4115 0.2522
Mn ×1 at 0.3119 0.1272 0.4276
Mn ×1 at 0.8605 0.9356 0.5658
Mn ×1 at 0.5150 0.7615 0.9157
Mn ×1 at 0.4788 0.2132 0.0911
Mn ×1 at 0.8707 0.5462 0.8145
P ×1 at 0.5374 0.3500 0.7768
P ×1 at 0.0728 0.3131 0.9115
P ×1 at 0.8801 0.0808 0.2651
P ×1 at 0.2789 0.8613 0.0701
P ×1 at 0.8145 0.5866 0.4509
P ×1 at 0.3829 0.7827 0.5093
O ×1 at 0.3238 0.2799 0.6308
O ×1 at 0.8636 0.6912 0.6413
O ×1 at 0.9805 0.5295 0.4475
O ×1 at 0.3986 0.7418 0.1035
O ×1 at 0.2888 0.3623 0.0402
O ×1 at 0.7857 0.8969 0.1235
O ×1 at 0.5679 0.8348 0.4851
O ×1 at 0.3581 0.0364 0.2372
O ×1 at 0.9825 0.1119 0.7915
O ×1 at 0.2514 0.6005 0.3377
O ×1 at 0.8913 0.0880 0.4425
O ×1 at 0.0934 0.1867 0.2960
O ×1 at 0.4143 0.7439 0.6701
O ×1 at 0.2878 0.9227 0.4932
O ×1 at 0.7795 0.2095 0.2012
O ×1 at 0.7971 0.7333 0.3677
O ×1 at 0.6546 0.3060 0.6742
O ×1 at 0.0612 0.7602 0.0086
O ×1 at 0.0531 0.4376 0.8059
O ×1 at 0.6069 0.4383 0.3432
O ×1 at 0.6421 0.5616 0.8584
O ×1 at 0.3275 0.9342 0.9427
O ×1 at 0.5576 0.2758 0.9161
O ×1 at 0.9620 0.3499 0.0180
Volume 478.3 Å³ per formula unit, formation energy -87.52 eV per formula unit


## Crystal structures (±1.2 kcal/mol per atom)

Y2IrNi
Space group Fm-3m (No. 225), 16 atoms in the conventional cell
Cell: a = 6.775 Å
Y ×8 at 0.7500 0.2500 0.2500; neighbours 4 Ir at 2.93 Å, 4 Ni at 2.93 Å, 6 Y at 3.39 Å
Ni ×4 at 0.0000 0.0000 0.5000; neighbours 8 Y at 2.93 Å
Ir ×4 at 0.0000 0.0000 0.0000; neighbours 8 Y at 2.93 Å
Volume 77.7 Å³ per formula unit, formation energy -57 kcal/mol

Rb3Mg
Space group Fm-3m (No. 225), 16 atoms in the conventional cell
Cell: a = 9.952 Å
Rb ×8 at 0.7500 0.7500 0.2500; neighbours 10 Rb at 4.31–4.98 Å, 4 Mg at 4.31 Å
Rb ×4 at 0.0000 0.0000 0.5000; neighbours 8 Rb at 4.31 Å
Mg ×4 at 0.5000 0.5000 0.0000; neighbours 8 Rb at 4.31 Å
Volume 246.4 Å³ per formula unit, formation energy 15 kcal/mol

Mn2H8N2S3O12
Space group P2_13 (No. 198), 108 atoms in the conventional cell
Cell: a = 10.120 Å
Mn ×4 at 0.5825 0.4175 0.9175; neighbours 6 O at 2.15 Å
Mn ×4 at 0.6579 0.8421 0.1579; neighbours 6 O at 2.15 Å
H ×4 at 0.5093 0.5093 0.5093; neighbours 1 N at 1.02 Å
H ×12 at 0.5278 0.5731 0.6609; neighbours 1 N at 1.03 Å
H ×4 at 0.6530 0.1530 0.3470; neighbours 1 N at 1.02 Å
H ×12 at 0.6658 0.2238 0.1995; neighbours 1 N at 1.02 Å
S ×12 at 0.5305 0.2380 0.6249; neighbours 4 O at 1.46–1.48 Å
N ×4 at 0.5675 0.5675 0.5675; neighbours 4 H at 1.02 Å
N ×4 at 0.7109 0.2109 0.2891; neighbours 4 H at 1.02 Å
O ×12 at 0.4975 0.5985 0.8443; neighbours 1 S at 1.47 Å, 1 Mn at 2.15 Å
O ×12 at 0.5050 0.3171 0.7450; neighbours 1 S at 1.48 Å, 1 Mn at 2.17 Å
O ×12 at 0.5211 0.4420 0.2857; neighbours 1 S at 1.46 Å, 1 Mn at 2.15 Å
O ×12 at 0.5820 0.6683 0.2536; neighbours 1 S at 1.47 Å, 1 Mn at 2.15 Å
Volume 259.1 Å³ per formula unit, formation energy -847 kcal/mol